# HfCr2 polymorphs (computed, from a machine-learned potential, ±7 meV/atom)

A) P6_3/mmc, 45.4 Å³ per formula unit, relative energy 18 meV/atom; a = 5.051 Å, c = 8.212 Å
   Hf (0.333, 0.667, 0.439): 12 Cr at 2.93–2.96 Å, 4 Hf at 3.09 Å
   Cr (0.169, 0.338, 0.750): 6 Cr at 2.49–2.56 Å, 6 Hf at 2.93–2.96 Å
   Cr (0.000, 0.000, 0.000): 6 Cr at 2.53 Å, 6 Hf at 2.96 Å

B) P6_3/mmc, 45.3 Å³ per formula unit, relative energy 8 meV/atom; a = 5.045 Å, c = 16.449 Å
   Hf (0.000, 0.000, 0.094): 12 Cr at 2.94–2.96 Å, 4 Hf at 3.09 Å
   Hf (0.333, 0.667, 0.844): 12 Cr at 2.95 Å, 4 Hf at 3.08 Å
   Cr (0.500, 0.000, 0.000): 6 Cr at 2.50–2.52 Å, 6 Hf at 2.95 Å
   Cr (0.333, 0.667, 0.124): 6 Cr at 2.50–2.55 Å, 6 Hf at 2.95 Å
   Cr (0.164, 0.329, 0.250): 6 Cr at 2.49–2.56 Å, 6 Hf at 2.94–2.96 Å

C) Fd-3m, 45.3 Å³ per formula unit, relative energy 0 meV/atom; a = 7.129 Å; origin choice 2
   Hf (0.125, 0.125, 0.125): 12 Cr at 2.96 Å, 4 Hf at 3.09 Å
   Cr (0.250, 0.500, 0.250): 6 Cr at 2.52 Å, 6 Hf at 2.96 Å

---

# Crystal structure (±0.05 eV/atom)

### CsMg14Hf
Space group Amm2 (No. 38), 32 atoms in the conventional cell
Cell: a = 10.609 Å, b = 6.570 Å, c = 11.316 Å
Cs ×2 at 0.0000 0.5000 0.8000; neighbours 14 Mg at 3.15–4.39 Å, 3 Hf at 3.32–5.15 Å
Hf ×2 at 0.0000 0.0000 0.8453; neighbours 10 Mg at 3.09–3.47 Å, 3 Cs at 3.32–5.15 Å
Mg ×2 at 0.5000 0.5000 0.8393; neighbours 12 Mg at 3.10–3.33 Å
Mg ×2 at 0.5000 0.0000 0.8405; neighbours 12 Mg at 3.17–3.31 Å
Mg ×4 at 0.0000 0.2310 0.5693; neighbours 5 Mg at 3.04–3.21 Å, 2 Hf at 3.09–3.47 Å, 2 Cs at 3.15–3.40 Å
Mg ×4 at 0.5000 0.2373 0.5871; neighbours 12 Mg at 3.03–3.45 Å
Mg ×8 at 0.2566 0.2584 0.4215; neighbours 10 Mg at 3.14–3.42 Å, 1 Hf at 3.27 Å, 1 Cs at 3.49 Å
Mg ×4 at 0.2782 0.5000 0.6602; neighbours 9 Mg at 3.03–3.42 Å, 1 Cs at 3.35 Å
Mg ×4 at 0.2411 0.0000 0.6767; neighbours 1 Hf at 3.19 Å, 11 Mg at 3.20–3.35 Å, 2 Cs at 4.39 Å
Volume 394.3 Å³ per formula unit, formation energy 0.238 eV/atom

---

# Cs2HfO3 polymorphs (±4 kJ/mol)

a) Cmcm, 126.2 Å³ per formula unit, relative energy 0.0 kJ/mol
   Cs: 8 O at 3.02–4.04 Å
   Hf: 5 O at 1.91–2.08 Å
   O: 1 to 2 Hf at 1.91–2.08 Å, 4 to 8 Cs at 3.02–4.04 Å

b) P2_1/c, 150.8 Å³ per formula unit, relative energy 70.7 kJ/mol
   Cs: 6 to 7 O at 2.86–4.06 Å
   Hf: 4 O at 1.90–2.02 Å
   O: 1 to 2 Hf at 1.90–2.02 Å, 2 to 6 Cs at 2.86–4.06 Å

c) Cmce, 144.3 Å³ per formula unit, relative energy 55.6 kJ/mol
   Cs: 7 O at 2.97–3.63 Å
   Hf: 4 O at 1.91–2.00 Å
   O: 1 to 2 Hf at 1.91–2.00 Å, 4 to 5 Cs at 2.97–3.63 Å

---

# CsMg6Hf polymorphs (±5 kJ/mol)

1) P-6m2, 209.3 Å³ per formula unit, energy above the lowest 111.7 kJ/mol; a = 6.743 Å, c = 5.315 Å
   Cs (0.667, 0.333, 0.500): 12 Mg at 3.37 Å, 6 Hf at 4.71 Å, 2 Cs at 5.32 Å
   Hf (0.000, 0.000, 0.000): 12 Mg at 3.22–3.37 Å, 6 Cs at 4.71 Å
   Mg (0.690, 0.845, 0.500): 6 Mg at 3.14–3.30 Å, 2 Hf at 3.22 Å, 2 Cs at 3.37 Å
   Mg (0.025, 0.513, 0.000): 6 Mg at 3.11–3.30 Å, 2 Hf at 3.37 Å, 2 Cs at 3.38 Å

2) C2, 221.4 Å³ per formula unit, energy above the lowest 0.0 kJ/mol; a = 14.135 Å, b = 3.260 Å, c = 11.921 Å, β = 126.3 °
   Cs (0.000, 0.353, 0.500): 2 Cs at 3.26 Å, 16 Mg at 3.67–4.58 Å
   Hf (0.500, 0.593, 0.000): 10 Mg at 3.07–3.28 Å, 2 Hf at 3.26 Å
   Mg (0.670, 0.592, 0.341): 8 Mg at 3.22–3.46 Å, 1 Hf at 3.28 Å, 4 Cs at 3.93–4.58 Å
   Mg (0.575, 0.103, 0.844): 7 Mg at 3.00–3.26 Å, 2 Hf at 3.07–3.11 Å, 2 Cs at 3.67–4.34 Å
   Mg (0.730, 0.083, 0.156): 7 Mg at 3.00–3.26 Å, 2 Hf at 3.07–3.11 Å, 2 Cs at 3.69–4.30 Å

---

# Mg14HfCu polymorphs (±10 kJ/mol)

a) Amm2, 343.8 Å³ per formula unit, energy above the lowest 4.5 kJ/mol; a = 10.012 Å, b = 6.184 Å, c = 11.105 Å
   Hf: 10 Mg at 3.03–3.20 Å, 2 Cu at 3.11 Å
   Mg: 8 to 12 Mg at 2.96–3.33 Å, 0 to 1 Cu at 2.88–2.98 Å, 0 to 2 Hf at 3.03–3.20 Å
   Cu: 8 Mg at 2.88–2.98 Å, 2 Hf at 3.11 Å
b) P-6m2, 343.7 Å³ per formula unit, energy above the lowest 0.0 kJ/mol; a = 6.308 Å, c = 9.971 Å
   Hf: 12 Mg at 3.10–3.15 Å
   Mg: 10 to 12 Mg at 3.02–3.29 Å, 0 to 2 Cu at 2.99–3.15 Å, 0 to 2 Hf at 3.10–3.15 Å
   Cu: 12 Mg at 2.99–3.15 Å

---

# Crystal structures (±0.05 eV per atom)

### Hf2CuSi3
Space group C2/m (No. 12), 12 atoms in the conventional cell
Cell: a = 5.025 Å, b = 3.956 Å, c = 9.717 Å, β = 91.29 °
Hf ×4 at 0.4867 0.5000 0.1865
Cu ×2 at 0.5000 0.5000 0.5000
Si ×4 at 0.5046 0.0000 0.6327
Si ×2 at 0.5000 0.0000 0.0000
Volume 96.6 Å³ per formula unit, formation energy -1.73 eV per formula unit

### Hf4CuSi3
Space group Pmm2 (No. 25), 8 atoms in the conventional cell
Cell: a = 3.704 Å, b = 3.707 Å, c = 9.881 Å
Hf ×1 at 0.5000 0.0000 0.3556
Hf ×1 at 0.0000 0.0000 0.8514
Hf ×1 at 0.0000 0.5000 0.1475
Hf ×1 at 0.5000 0.5000 0.6463
Cu ×1 at 0.5000 0.0000 0.0730
Si ×1 at 0.0000 0.0000 0.5800
Si ×1 at 0.0000 0.5000 0.4195
Si ×1 at 0.5000 0.5000 0.9267
Volume 135.7 Å³ per formula unit, formation energy -5.86 eV per formula unit

### HfCuSi
Space group Pnma (No. 62), 12 atoms in the conventional cell
Cell: a = 6.413 Å, b = 3.868 Å, c = 7.243 Å
Hf ×4 at 0.0117 0.2500 0.6911
Cu ×4 at 0.3339 0.7500 0.5748
Si ×4 at 0.7775 0.2500 0.1039
Volume 44.9 Å³ per formula unit, formation energy -1.92 eV per formula unit

### Hf4CuSi4
Space group C2/m (No. 12), 18 atoms in the conventional cell
Cell: a = 9.654 Å, b = 3.733 Å, c = 8.627 Å, β = 109.89 °
Hf ×4 at 0.8917 0.0000 0.6189
Hf ×4 at 0.2457 0.0000 0.8423
Cu ×2 at 0.0000 0.0000 0.0000
Si ×4 at 0.1151 0.5000 0.6132
Si ×4 at 0.0370 0.5000 0.8503
Volume 146.2 Å³ per formula unit, formation energy -7.27 eV per formula unit

### Hf3Cu4Si2
Space group P-62m (No. 189), 9 atoms in the conventional cell
Cell: a = 6.291 Å, c = 3.931 Å
Hf ×3 at 0.0000 0.5862 0.0000
Cu ×3 at 0.2473 0.0000 0.5000
Cu ×1 at 0.0000 0.0000 0.0000
Si ×2 at 0.6667 0.3333 0.5000
Volume 134.7 Å³ per formula unit, formation energy -4.69 eV per formula unit
Same arrangement of atoms: Hf3Cu4Ge2

### Hf10CuSn7
Space group P-31m (No. 162), 18 atoms in the conventional cell
Cell: a = 8.573 Å, c = 5.813 Å
Hf ×2 at 0.6667 0.3333 0.5000
Hf ×2 at 0.3333 0.6667 0.0000
Hf ×6 at 0.7264 0.7264 0.2611
Cu ×1 at 0.0000 0.0000 0.5000
Sn ×6 at 0.3856 0.3856 0.2454
Sn ×1 at 0.0000 0.0000 0.0000
Volume 370.0 Å³ per formula unit, formation energy -9.94 eV per formula unit

### Hf5CuSn3
Space group P6_3/mcm (No. 193), 18 atoms in the conventional cell
Cell: a = 8.496 Å, c = 5.772 Å
Hf ×4 at 0.3333 0.6667 0.0000
Hf ×6 at 0.2653 0.0000 0.2500
Cu ×2 at 0.0000 0.0000 0.0000
Sn ×6 at 0.6143 0.0000 0.2500
Volume 180.4 Å³ per formula unit, formation energy -4.70 eV per formula unit
Same arrangement of atoms: Zr5AgSb3, Hf5NiSb3, Zr5CdPb3, Zr5AlSb3

### Hf2TcCu
Space group Fm-3m (No. 225), 16 atoms in the conventional cell
Cell: a = 6.474 Å
Hf ×8 at 0.7500 0.7500 0.7500
Cu ×4 at 0.0000 0.0000 0.0000
Tc ×4 at 0.0000 0.5000 0.0000
Volume 67.8 Å³ per formula unit, formation energy -1.32 eV per formula unit
Same arrangement of atoms: Ti2CrIr, Y2IrRh, NaAgCd2, Tm2RuAg

---

# Mg6CuHfO8 polymorphs (±7 meV/atom)

a) P4/mmm, 157.2 Å³ per formula unit, energy above the lowest 0 meV/atom; a = 4.235 Å, c = 8.763 Å
   Hf: 6 O at 2.12–2.24 Å
   Mg: 6 O at 2.02–2.28 Å
   Cu: 6 O at 2.12–2.36 Å
   O: 2 to 6 Mg at 2.02–2.28 Å, 0 to 2 Cu at 2.12–2.36 Å, 0 to 2 Hf at 2.12–2.24 Å

b) P4/mmm, 161.0 Å³ per formula unit, energy above the lowest 31 meV/atom; a = 4.272 Å, c = 8.822 Å
   Hf: 6 O at 2.05–2.14 Å
   Mg: 6 O at 2.02–2.39 Å
   Cu: 6 O at 2.14–2.36 Å
   O: 0 to 2 Hf at 2.05–2.14 Å, 4 to 6 Mg at 2.02–2.39 Å, 0 to 2 Cu at 2.14–2.36 Å

---

# HfCu3 polymorphs (±3 kJ/mol)

A) Fm-3m, 56.0 Å³ per formula unit, energy above the lowest 0.0 kJ/mol
   Hf: 14 Cu at 2.63–3.04 Å, 12 Hf at 4.30 Å
   Cu: 4 Hf at 2.63 Å, 10 Cu at 2.63–3.04 Å
   Cu: 8 Cu at 2.63 Å, 6 Hf at 3.04 Å

B) I4/mmm, 56.2 Å³ per formula unit, energy above the lowest 0.5 kJ/mol
   Hf: 14 Cu at 2.64–3.32 Å, 4 Hf at 4.11 Å
   Cu: 4 Hf at 2.64 Å, 8 Cu at 2.64–2.91 Å
   Cu: 8 Cu at 2.64 Å, 6 Hf at 2.91–3.32 Å